## Reactions of solids, 0 K (computed, machine-learned potential)

3 Cs2S + 2 GaBr3 → 6 CsBr + Ga2S3   -236 ± 9 kcal/mol
3 BeSe + 2 ScF3 → 3 BeF2 + Sc2Se3   -34 ± 10 kcal/mol
3 CdBr2 + La2Se3 → 3 CdSe + 2 LaBr3   -43 ± 10 kcal/mol
3 Rb2S + Lu2Se3 → 3 Rb2Se + Lu2S3   -33 ± 10 kcal/mol
3 CaBr2 + Y2Te3 → 3 CaTe + 2 YBr3   15 ± 10 kcal/mol
2 Y2O3 + 3 ZrS2 → 2 Y2S3 + 3 ZrO2   -69 ± 10 kcal/mol
2 CsCl + BaBr2 → 2 CsBr + BaCl2   -7 ± 1.2 kcal/mol
3 NaI + Ag3N → Na3N + 3 AgI   106 ± 8 kcal/mol

* * *

3 BeTe + La2Se3 = 3 BeSe + La2Te3   -0.60 ± 0.3 eV
3 Rb2O + 2 LuF3 = 6 RbF + Lu2O3   -9.58 ± 0.3 eV
Rb2Se + Cs2O = Rb2O + Cs2Se   0.03 ± 0.18 eV

* * *

2 Na2O + HfTe2 ⟶ 2 Na2Te + HfO2
Formation energies (eV): Na2O -4.29; HfTe2 -2.97; Na2Te -3.33; HfO2 -11.63.
ΔE = 2×(-3.33) + 1×(-11.63) − 2×(-4.29) − 1×(-2.97) = -6.74 ± 0.3 eV

2 NaCl + MgS ⟶ Na2S + MgCl2
Formation energies (eV): NaCl -4.28; MgS -3.49; Na2S -3.85; MgCl2 -6.67.
ΔE = 1×(-3.85) + 1×(-6.67) − 2×(-4.28) − 1×(-3.49) = 1.53 ± 0.14 eV

Ag2Se + CdI2 ⟶ 2 AgI + CdSe
Formation energies (eV): Ag2Se -0.429; CdI2 -2.130; AgI -0.646; CdSe -1.506.
ΔE = 2×(-0.646) + 1×(-1.506) − 1×(-0.429) − 1×(-2.130) ≈ -0.24 ± 0.18 eV

2 SrI2 + HfS2 ⟶ 2 SrS + HfI4
Formation energies (eV): SrI2 -5.88; HfS2 -5.34; SrS -4.97; HfI4 -5.14.
ΔE = 2×(-4.97) + 1×(-5.14) − 2×(-5.88) − 1×(-5.34) = 2.02 ± 0.2 eV

4 YCl3 + Zr3N4 ⟶ 4 YN + 3 ZrCl4
Formation energies (eV): YCl3 -10.550; Zr3N4 -11.784; YN -3.855; ZrCl4 -10.244.
ΔE = 4×(-3.855) + 3×(-10.244) − 4×(-10.550) − 1×(-11.784) ≈ 7.83 ± 0.8 eV

3 SrSe + 2 NdI3 ⟶ 3 SrI2 + Nd2Se3
Formation energies (eV): SrSe -4.7622; NdI3 -6.1550; SrI2 -5.8848; Nd2Se3 -11.0269.
ΔE = 3×(-5.8848) + 1×(-11.0269) − 3×(-4.7622) − 2×(-6.1550) ≈ -2.08 ± 0.4 eV

* * *

K2S + BeTe ⟶ K2Te + BeS   -130 ± 14 kJ/mol
4 GaI3 + 3 HfBr4 ⟶ 4 GaBr3 + 3 HfI4   43 ± 20 kJ/mol
3 BeTe + Ga2Se3 ⟶ 3 BeSe + Ga2Te3   -125 ± 30 kJ/mol
3 MgI2 + 2 LuN ⟶ Mg3N2 + 2 LuI3   323 ± 40 kJ/mol
BeF2 + CdI2 ⟶ BeI2 + CdF2   325 ± 4 kJ/mol
CaSe + ZnO ⟶ CaO + ZnSe   -14 ± 12 kJ/mol
6 NaI + La2Te3 ⟶ 3 Na2Te + 2 LaI3   311 ± 50 kJ/mol
2 RbBr + SrCl2 ⟶ 2 RbCl + SrBr2   32 ± 5 kJ/mol